Crystal structures of LiSnS2 (calculated, from a machine-learned potential, ±0.6 kcal/mol)

a) P-3m1, 76.0 Å³ per formula unit, relative energy 3.9 kcal/mol; a = 3.703 Å, c = 6.396 Å
   Li (0.000, 0.000, 0.500): 6 S at 2.64 Å
   Sn (0.000, 0.000, 0.000): 6 S at 2.70 Å
   S (0.333, 0.667, 0.257): 3 Li at 2.64 Å, 3 Sn at 2.70 Å

b) R-3m, 75.1 Å³ per formula unit, relative energy 0.0 kcal/mol; a = 3.742 Å, c = 18.573 Å
   Li (0.667, 0.333, 0.833): 6 S at 2.63 Å
   Sn (0.333, 0.667, 0.667): 6 S at 2.69 Å
   S (0.000, 0.000, 0.753): 3 Li at 2.63 Å, 3 Sn at 2.69 Å

* * *

Crystal structures of LiSnVO4 (±1.1 kcal/mol)

1) Imma, 79.2 Å³ per formula unit, relative energy 0.0 kcal/mol
   Li: 4 O at 1.98–2.10 Å
   V: 6 O at 2.01–2.09 Å
   Sn: 6 O at 2.06 Å
   O: 1 Li at 1.98 Å, 2 Sn at 2.07 Å, 1 V at 2.09 Å
   O: 2 V at 2.01 Å, 1 Sn at 2.06 Å, 1 Li at 2.10 Å
2) P4_322, 76.2 Å³ per formula unit, relative energy 11.9 kcal/mol
   Li: 6 O at 2.02–2.16 Å
   V: 6 O at 1.95–2.06 Å
   Sn: 4 O at 1.94–1.97 Å
   O: 1 Sn at 1.94 Å, 1 V at 1.95 Å, 2 Li at 2.02–2.14 Å
   O: 1 Sn at 1.97 Å, 2 V at 2.03–2.06 Å, 1 Li at 2.16 Å